# Relaxed crystal structures (computed, ±0.05 eV/atom)

Na2CoGeO4
Space group Pmn2_1 (No. 31), 16 atoms in the conventional cell
Cell: a = 6.379 Å, b = 6.187 Å, c = 5.337 Å
Na ×4 at 0.7531 0.1635 0.4876; neighbours 4 O at 2.22–2.31 Å
Co ×2 at 0.0000 0.3530 0.9964; neighbours 4 O at 1.94–2.02 Å
Ge ×2 at 0.0000 0.6548 0.5014; neighbours 4 O at 1.75–1.77 Å
O ×2 at 0.5000 0.3685 0.3280; neighbours 1 Ge at 1.75 Å, 1 Co at 1.94 Å, 2 Na at 2.22 Å
O ×2 at 0.0000 0.3989 0.3630; neighbours 1 Ge at 1.75 Å, 1 Co at 1.98 Å, 2 Na at 2.25 Å
O ×4 at 0.2284 0.8011 0.4180; neighbours 1 Ge at 1.77 Å, 1 Co at 2.02 Å, 2 Na at 2.28–2.31 Å
Volume 105.3 Å³ per formula unit, formation energy −1.853 eV/atom

Nb2Co3Ge
Space group P6_3/mmc (No. 194), 12 atoms in the conventional cell
Cell: a = 4.878 Å, c = 7.668 Å
Nb ×4 at 0.6667 0.3333 0.9390; neighbours 9 Co at 2.75–2.84 Å, 3 Ge at 2.85 Å, 4 Nb at 2.90–2.97 Å
Co ×6 at 0.1715 0.3430 0.7500; neighbours 4 Co at 2.37–2.51 Å, 2 Ge at 2.40 Å, 6 Nb at 2.75–2.84 Å
Ge ×2 at 0.0000 0.0000 0.0000; neighbours 6 Co at 2.40 Å, 6 Nb at 2.85 Å
Volume 79.0 Å³ per formula unit, formation energy −0.374 eV/atom

NbCoGe
Space group Pnma (No. 62), 12 atoms in the conventional cell
Cell: a = 6.314 Å, b = 3.731 Å, c = 7.153 Å
Nb ×4 at 0.9776 0.7500 0.8181; neighbours 6 Ge at 2.66–3.52 Å, 6 Co at 2.81–2.98 Å, 6 Nb at 3.21–3.73 Å
Co ×4 at 0.8594 0.7500 0.4381; neighbours 4 Ge at 2.35–2.41 Å, 2 Co at 2.72 Å, 6 Nb at 2.81–2.98 Å
Ge ×4 at 0.2312 0.7500 0.3800; neighbours 4 Co at 2.35–2.41 Å, 6 Nb at 2.66–3.52 Å
Volume 42.1 Å³ per formula unit, formation energy −0.565 eV/atom

Nd4Co3Ge8
Space group Pmm2 (No. 25), 15 atoms in the conventional cell
Cell: a = 4.128 Å, b = 4.203 Å, c = 16.421 Å
Nd ×1 at 0.5000 0.0000 0.1078; neighbours 10 Ge at 3.10–3.23 Å, 4 Co at 3.24 Å, 6 Nd at 4.09–4.20 Å
Nd ×1 at 0.5000 0.5000 0.6046; neighbours 10 Ge at 3.13–3.38 Å, 5 Co at 3.19–3.52 Å, 6 Nd at 4.07–4.20 Å
Nd ×1 at 0.0000 0.5000 0.3911; neighbours 10 Ge at 3.03–3.21 Å, 1 Co at 3.30 Å, 6 Nd at 4.07–4.20 Å
Nd ×1 at 0.0000 0.0000 0.8927; neighbours 10 Ge at 3.13–3.32 Å, 5 Co at 3.18–3.51 Å, 6 Nd at 4.09–4.20 Å
Co ×1 at 0.5000 0.5000 0.8191; neighbours 5 Ge at 2.28–2.39 Å, 5 Nd at 3.18–3.52 Å
Co ×1 at 0.0000 0.5000 0.1901; neighbours 5 Ge at 2.31–2.37 Å, 5 Nd at 3.24–3.30 Å
Co ×1 at 0.0000 0.0000 0.6790; neighbours 5 Ge at 2.29–2.39 Å, 5 Nd at 3.19–3.51 Å
Ge ×1 at 0.5000 0.5000 0.2557; neighbours 2 Co at 2.33 Å, 4 Nd at 3.03–3.21 Å
Ge ×1 at 0.5000 0.0000 0.7492; neighbours 4 Co at 2.36–2.39 Å, 4 Nd at 3.13–3.17 Å
Ge ×1 at 0.0000 0.0000 0.2568; neighbours 2 Co at 2.37 Å, 4 Nd at 3.05–3.20 Å
Ge ×1 at 0.0000 0.5000 0.7483; neighbours 4 Co at 2.37–2.39 Å, 4 Nd at 3.13–3.17 Å
Ge ×1 at 0.5000 0.0000 0.4431; neighbours 2 Ge at 2.60 Å, 6 Nd at 3.07–3.38 Å
Ge ×1 at 0.5000 0.5000 0.9582; neighbours 1 Co at 2.28 Å, 2 Ge at 2.55 Å, 6 Nd at 3.14–3.23 Å
Ge ×1 at 0.0000 0.5000 0.0495; neighbours 1 Co at 2.31 Å, 2 Ge at 2.55 Å, 6 Nd at 3.10–3.32 Å
Ge ×1 at 0.0000 0.0000 0.5393; neighbours 1 Co at 2.29 Å, 2 Ge at 2.60 Å, 6 Nd at 3.13–3.21 Å
Volume 284.9 Å³ per formula unit, formation energy −0.744 eV/atom

NdCoGe2
Space group Cmcm (No. 63), 16 atoms in the conventional cell
Cell: a = 4.200 Å, b = 16.654 Å, c = 4.155 Å
Nd ×4 at 0.5000 0.1089 0.2500; neighbours 10 Ge at 3.13–3.31 Å, 5 Co at 3.19–3.50 Å, 6 Nd at 4.16–4.20 Å
Co ×4 at 0.5000 0.3188 0.2500; neighbours 5 Ge at 2.28–2.39 Å, 5 Nd at 3.19–3.50 Å
Ge ×4 at 0.5000 0.4557 0.2500; neighbours 1 Co at 2.28 Å, 2 Ge at 2.55 Å, 6 Nd at 3.14–3.31 Å
Ge ×4 at 0.0000 0.2501 0.2500; neighbours 4 Co at 2.37–2.39 Å, 4 Nd at 3.13–3.15 Å
Volume 72.7 Å³ per formula unit, formation energy −0.748 eV/atom

NdCo2Ge2
Space group I4/mmm (No. 139), 10 atoms in the conventional cell
Cell: a = 3.999 Å, c = 10.200 Å
Nd ×2 at 0.0000 0.0000 0.0000; neighbours 10 Ge at 3.12–3.78 Å, 8 Co at 3.24 Å, 4 Nd at 4.00 Å
Co ×4 at 0.5000 0.0000 0.2500; neighbours 4 Ge at 2.35 Å, 4 Co at 2.83 Å, 4 Nd at 3.24 Å
Ge ×4 at 0.5000 0.5000 0.1293; neighbours 4 Co at 2.35 Å, 1 Ge at 2.64 Å, 5 Nd at 3.12–3.78 Å
Volume 81.6 Å³ per formula unit, formation energy −0.692 eV/atom